# Relaxed crystal structures (calculated, from a machine-learned potential, ±0.03 eV per atom)

### Sr4Fe4O11
Space group Pnnm (No. 58), 38 atoms in the conventional cell
Cell: a = 5.471 Å, b = 10.877 Å, c = 7.712 Å
Sr ×8 at 0.7612 0.6279 0.7573
Fe ×4 at 0.2561 0.6212 0.0000
Fe ×4 at 0.2354 0.6326 0.5000
O ×8 at 0.2712 0.6132 0.2657
O ×2 at 0.0000 0.5000 0.5000
O ×2 at 0.0000 0.5000 0.0000
O ×4 at 0.9868 0.2380 0.0000
O ×2 at 0.5000 0.5000 0.0000
O ×4 at 0.4991 0.2547 0.0000
Volume 229.5 Å³ per formula unit, formation energy -44.21 eV per formula unit

---

### Sr2FeO4
Space group I4/mmm (No. 139), 14 atoms in the conventional cell
Cell: a = 3.832 Å, c = 12.325 Å
Sr ×4 at 0.0000 0.0000 0.6423
Fe ×2 at 0.0000 0.0000 0.0000
O ×4 at 0.0000 0.0000 0.8437
O ×4 at 0.0000 0.5000 0.0000
Volume 90.5 Å³ per formula unit, formation energy -17.75 eV per formula unit

---

### Sr4Fe3O10
Space group P-1 (No. 2), 34 atoms in the conventional cell
Cell: a = 7.510 Å, b = 7.751 Å, c = 8.858 Å, α = 64.11 °, β = 89.86 °, γ = 89.27 °
Sr ×2 at 0.5045 0.8855 0.2327
Sr ×2 at 0.0068 0.8995 0.2225
Sr ×2 at 0.9988 0.3784 0.2217
Sr ×2 at 0.4931 0.3840 0.2334
Fe ×2 at 0.7487 0.7473 0.0049
Fe ×2 at 0.7482 0.2468 0.0058
Fe ×2 at 0.8013 0.5265 0.4993
O ×2 at 0.6616 0.7089 0.4988
O ×2 at 0.5040 0.7430 0.0150
O ×2 at 0.2521 0.1323 0.2233
O ×2 at 0.2505 0.8576 0.7677
O ×2 at 0.7491 0.0030 0.0098
O ×2 at 0.9705 0.3438 0.4989
O ×2 at 0.0039 0.2582 0.9837
O ×2 at 0.7477 0.5976 0.2661
O ×2 at 0.7446 0.3653 0.7239
O ×2 at 0.2520 0.5065 0.0081
Volume 231.9 Å³ per formula unit, formation energy -38.79 eV per formula unit

---

### Sr3Fe2O6
Space group I4/mmm (No. 139), 22 atoms in the conventional cell
Cell: a = 3.879 Å, c = 19.919 Å
Sr ×4 at 0.5000 0.5000 0.1802
Sr ×2 at 0.5000 0.5000 0.0000
Fe ×4 at 0.5000 0.5000 0.3978
O ×4 at 0.5000 0.5000 0.3034
O ×8 at 0.5000 0.0000 0.4158
Volume 149.9 Å³ per formula unit, formation energy -28.30 eV per formula unit

---

### SrFeO3
Space group Pm-3m (No. 221), 5 atoms in the conventional cell
Cell: a = 3.820 Å
Sr ×1 at 0.5000 0.5000 0.5000
Fe ×1 at 0.0000 0.0000 0.0000
O ×3 at 0.5000 0.0000 0.0000
Volume 55.7 Å³ per formula unit, formation energy -11.28 eV per formula unit

---

### Sr3Fe2O5
Space group Cmmm (No. 65), 20 atoms in the conventional cell
Cell: a = 4.023 Å, b = 20.743 Å, c = 3.345 Å
Sr ×2 at 0.5000 0.0000 0.5000
Sr ×4 at 0.0000 0.3120 0.5000
Fe ×4 at 0.5000 0.4034 0.0000
O ×2 at 0.0000 0.0000 0.0000
O ×4 at 0.5000 0.0958 0.0000
O ×4 at 0.5000 0.3082 0.0000
Volume 139.6 Å³ per formula unit, formation energy -23.89 eV per formula unit

---

### Sr4Fe6O13
Space group Iba2 (No. 45), 92 atoms in the conventional cell
Cell: a = 10.893 Å, b = 19.546 Å, c = 5.351 Å
Sr ×8 at 0.1272 0.6548 0.5084
Sr ×8 at 0.1277 0.8370 0.5006
Fe ×8 at 0.3704 0.9661 0.5805
Fe ×8 at 0.3968 0.5485 0.5122
Fe ×8 at 0.3768 0.7475 0.5015
O ×8 at 0.3681 0.8743 0.5060
O ×8 at 0.3855 0.6447 0.4865
O ×8 at 0.4977 0.7590 0.7558
O ×8 at 0.2488 0.7476 0.7498
O ×8 at 0.2765 0.9642 0.9123
O ×8 at 0.0759 0.9538 0.3706
O ×4 at 0.5000 0.0000 0.8034
Volume 284.8 Å³ per formula unit, formation energy -51.95 eV per formula unit

---

### Sr16Fe16O41
Space group P1 (No. 1), 73 atoms in the conventional cell
Cell: a = 5.548 Å, b = 5.560 Å, c = 36.241 Å, α = 86.86 °, β = 86.21 °, γ = 60.18 °
Sr: neighbours 8 to 12 O at 2.39–3.36 Å
Fe: neighbours 4 to 6 O at 1.80–2.14 Å
O: neighbours 1 to 2 Fe at 1.80–2.14 Å, 2 to 4 Sr at 2.39–3.36 Å
Volume 967.5 Å³ per formula unit, formation energy -173.09 eV per formula unit